## Relaxed crystal structures (calculated, ±3 kJ/mol per atom)

SbO2
Space group P1 (No. 1), 48 atoms in the conventional cell
Cell: a = 6.200 Å, b = 6.526 Å, c = 21.286 Å, α = 92.60 °, β = 92.69 °, γ = 117.90 °
Sb ×1 at 0.2071 0.1428 0.0836; neighbours 3 O at 1.95–1.99 Å
Sb ×1 at 0.9929 0.0580 0.2638; neighbours 5 O at 1.93–1.96 Å
Sb ×1 at 0.7471 0.2084 0.1378; neighbours 3 O at 1.96–2.02 Å
Sb ×1 at 0.1378 0.3184 0.5205; neighbours 3 O at 1.94–2.07 Å
Sb ×1 at 0.6648 0.9014 0.3936; neighbours 6 O at 1.94–2.09 Å
Sb ×1 at 0.2969 0.7152 0.2495; neighbours 3 O at 1.96–2.11 Å
Sb ×1 at 0.6990 0.3688 0.7474; neighbours 3 O at 1.94–2.05 Å
Sb ×1 at 0.1721 0.9142 0.3957; neighbours 6 O at 1.94–2.09 Å
Sb ×1 at 0.2257 0.9552 0.6247; neighbours 6 O at 1.95–2.08 Å
Sb ×1 at 0.7565 0.5476 0.4970; neighbours 3 O at 1.94–2.11 Å
Sb ×1 at 0.7267 0.9550 0.6250; neighbours 6 O at 1.94–2.07 Å
Sb ×1 at 0.2919 0.0286 0.8558; neighbours 6 O at 1.93–2.08 Å
Sb ×1 at 0.8160 0.0339 0.8566; neighbours 6 O at 1.92–2.12 Å
Sb ×1 at 0.3225 0.6104 0.7354; neighbours 3 O at 1.94–2.12 Å
Sb ×1 at 0.6170 0.0910 0.9864; neighbours 6 O at 1.91–2.14 Å
Sb ×1 at 0.9307 0.6486 0.9753; neighbours 3 O at 1.92–2.16 Å
O ×1 at 0.9400 0.3644 0.0019; neighbours 2 Sb at 1.96–1.99 Å
O ×1 at 0.4061 0.1170 0.1544; neighbours 2 Sb at 1.96 Å
O ×1 at 0.4698 0.2680 0.0245; neighbours 2 Sb at 1.95–1.99 Å
O ×1 at 0.6433 0.9668 0.0642; neighbours 2 Sb at 1.91–2.02 Å
O ×1 at 0.1345 0.3737 0.2398; neighbours 2 Sb at 1.93–1.97 Å
O ×1 at 0.2508 0.1307 0.3295; neighbours 2 Sb at 1.94–1.95 Å
O ×1 at 0.0160 0.7757 0.2400; neighbours 2 Sb at 1.96 Å
O ×1 at 0.0109 0.0956 0.4393; neighbours 3 Sb at 2.07 Å
O ×1 at 0.7483 0.0646 0.3159; neighbours 2 Sb at 1.94–1.96 Å
O ×1 at 0.0822 0.8164 0.0554; neighbours 2 Sb at 1.92–1.95 Å
O ×1 at 0.8319 0.7347 0.3582; neighbours 2 Sb at 1.97 Å
O ×1 at 0.7785 0.9752 0.1875; neighbours 2 Sb at 1.94–1.97 Å
O ×1 at 0.8271 0.1665 0.5584; neighbours 2 Sb at 1.94 Å
O ×1 at 0.5179 0.0847 0.4287; neighbours 2 Sb at 1.96–1.97 Å
O ×1 at 0.5745 0.6958 0.4616; neighbours 2 Sb at 1.94 Å
O ×1 at 0.5779 0.1467 0.6671; neighbours 3 Sb at 2.05–2.07 Å
O ×1 at 0.3130 0.1671 0.5578; neighbours 2 Sb at 1.94 Å
O ×1 at 0.3122 0.7257 0.3487; neighbours 3 Sb at 2.06–2.11 Å
O ×1 at 0.3882 0.7888 0.5868; neighbours 2 Sb at 1.97 Å
O ×1 at 0.0783 0.7139 0.4648; neighbours 2 Sb at 1.94 Å
O ×1 at 0.0645 0.1207 0.6640; neighbours 2 Sb at 1.97 Å
O ×1 at 0.3838 0.1977 0.7812; neighbours 2 Sb at 1.93 Å
O ×1 at 0.1424 0.7468 0.6931; neighbours 2 Sb at 1.94–1.96 Å
O ×1 at 0.1589 0.2259 0.8884; neighbours 2 Sb at 1.95–1.96 Å
O ×1 at 0.8683 0.2111 0.7840; neighbours 2 Sb at 1.92–1.94 Å
O ×1 at 0.8743 0.7643 0.5816; neighbours 3 Sb at 2.07–2.11 Å
O ×1 at 0.9425 0.8160 0.8296; neighbours 2 Sb at 1.98 Å
O ×1 at 0.6256 0.7495 0.6938; neighbours 2 Sb at 1.94 Å
O ×1 at 0.6374 0.2149 0.8944; neighbours 3 Sb at 2.01–2.14 Å
O ×1 at 0.7337 0.9059 0.9383; neighbours 2 Sb at 1.95 Å
O ×1 at 0.4524 0.8361 0.8188; neighbours 3 Sb at 2.08–2.12 Å
O ×1 at 0.2762 0.8743 0.9384; neighbours 3 Sb at 2.05–2.16 Å
Volume 47.4 Å³ per formula unit, formation energy -399 kJ/mol

Sb26O53
Space group P1 (No. 1), 79 atoms in the conventional cell
Cell: a = 4.842 Å, b = 5.397 Å, c = 39.347 Å, α = 92.09 °, β = 90.85 °, γ = 90.15 °
Sb: neighbours 3 to 6 O at 1.89–2.37 Å
O: neighbours 1 to 3 Sb at 1.89–2.37 Å, 0 to 1 O at 1.46 Å
Volume 1027.4 Å³ per formula unit, formation energy -11431 kJ/mol

Sb3O14
Space group P1 (No. 1), 34 atoms in the conventional cell
Cell: a = 5.301 Å, b = 5.384 Å, c = 17.424 Å, α = 92.89 °, β = 94.05 °, γ = 107.03 °
Sb ×1 at 0.0962 0.0878 0.5120; neighbours 6 O at 1.93–2.05 Å
Sb ×1 at 0.9270 0.9379 0.9933; neighbours 6 O at 1.90–2.03 Å
Sb ×1 at 0.6433 0.4029 0.6003; neighbours 6 O at 1.89–2.29 Å
Sb ×1 at 0.3626 0.6151 0.0724; neighbours 6 O at 1.90–2.17 Å
Sb ×1 at 0.5522 0.7464 0.4462; neighbours 5 O at 1.88–2.02 Å
Sb ×1 at 0.4773 0.2945 0.9211; neighbours 6 O at 1.87–2.29 Å
O ×1 at 0.0044 0.8727 0.7197; neighbours 1 O at 1.19 Å
O ×1 at 0.4038 0.1610 0.2747; neighbours 1 O at 1.19 Å
O ×1 at 0.6193 0.2776 0.7578; neighbours 2 O at 1.30–1.42 Å
O ×1 at 0.1386 0.6177 0.2209; neighbours 1 O at 1.21 Å
O ×1 at 0.2522 0.8642 0.4477; neighbours 2 Sb at 1.88–1.99 Å
O ×1 at 0.7405 0.1936 0.9772; neighbours 2 Sb at 1.87–1.94 Å
O ×1 at 0.9485 0.3367 0.5659; neighbours 2 Sb at 1.89–1.97 Å
O ×1 at 0.1058 0.6793 0.0008; neighbours 2 Sb at 1.90 Å
O ×1 at 0.3451 0.2558 0.3310; neighbours 1 O at 1.19 Å
O ×1 at 0.2629 0.9537 0.8724; neighbours 1 O at 1.47 Å, 1 Sb at 1.97 Å
O ×1 at 0.7845 0.7966 0.7381; neighbours 1 O at 1.19 Å
O ×1 at 0.4487 0.9703 0.1199; neighbours 1 Sb at 1.96 Å
O ×1 at 0.9713 0.5052 0.2609; neighbours 1 O at 1.21 Å
O ×1 at 0.7503 0.2961 0.8246; neighbours 1 O at 1.30 Å, 1 Sb at 2.29 Å
O ×1 at 0.8001 0.2973 0.7006; neighbours 1 O at 1.42 Å, 1 Sb at 2.06 Å
O ×1 at 0.1695 0.4072 0.1495; neighbours 1 Sb at 1.94 Å
O ×1 at 0.8087 0.7708 0.5369; neighbours 3 Sb at 1.98–2.29 Å
O ×1 at 0.2570 0.2496 0.0104; neighbours 3 Sb at 1.99–2.10 Å
O ×1 at 0.4073 0.4088 0.4965; neighbours 3 Sb at 2.02–2.13 Å
O ×1 at 0.5829 0.6571 0.9707; neighbours 3 Sb at 2.00–2.17 Å
O ×1 at 0.8325 0.0610 0.4259; neighbours 2 Sb at 1.95–1.97 Å
O ×1 at 0.9876 0.9438 0.8822; neighbours 1 O at 1.47 Å, 1 Sb at 1.99 Å
O ×1 at 0.3481 0.0874 0.5978; neighbours 2 Sb at 1.93 Å
O ×1 at 0.8514 0.9125 0.1048; neighbours 1 O at 1.49 Å, 1 Sb at 2.01 Å
O ×1 at 0.5257 0.6505 0.6597; neighbours 1 Sb at 1.92 Å
O ×1 at 0.7262 0.6310 0.1139; neighbours 1 O at 1.49 Å, 1 Sb at 1.99 Å
O ×1 at 0.5592 0.5888 0.3469; neighbours 1 Sb at 1.90 Å
O ×1 at 0.3092 0.4690 0.8471; neighbours 1 Sb at 1.95 Å
Volume 236.5 Å³ per formula unit, formation energy -811 kJ/mol

SbO2
Space group P-1 (No. 2), 12 atoms in the conventional cell
Cell: a = 5.513 Å, b = 5.872 Å, c = 6.593 Å, α = 106.89 °, β = 107.09 °, γ = 107.29 °
Sb ×2 at 0.1145 0.7604 0.4088; neighbours 4 O at 2.01–2.36 Å
Sb ×2 at 0.4838 0.2483 0.0119; neighbours 6 O at 1.95–2.02 Å
O ×2 at 0.1543 0.0558 0.6970; neighbours 3 Sb at 2.02–2.15 Å
O ×2 at 0.7057 0.5206 0.9364; neighbours 2 Sb at 1.96–1.99 Å
O ×2 at 0.2218 0.5544 0.6606; neighbours 3 Sb at 2.00–2.36 Å
O ×2 at 0.6624 0.0268 0.8911; neighbours 2 Sb at 1.95–1.98 Å
Volume 44.3 Å³ per formula unit, formation energy -432 kJ/mol

SbO3
Space group P2_1/c (No. 14), 16 atoms in the conventional cell
Cell: a = 5.566 Å, b = 4.949 Å, c = 10.125 Å, β = 122.92 °
Sb ×4 at 0.1470 0.4576 0.3957; neighbours 6 O at 1.91–2.02 Å
O ×4 at 0.1425 0.1320 0.2930; neighbours 2 Sb at 1.91 Å
O ×4 at 0.9114 0.2919 0.4666; neighbours 2 Sb at 1.98–2.02 Å
O ×4 at 0.5271 0.3446 0.5862; neighbours 2 Sb at 1.98–2.02 Å
Volume 58.5 Å³ per formula unit, formation energy -343 kJ/mol

Sb5O14
Space group P2_1/m (No. 11), 38 atoms in the conventional cell
Cell: a = 5.463 Å, b = 16.512 Å, c = 5.558 Å, β = 106.36 °
Sb ×4 at 0.7255 0.6401 0.7647; neighbours 6 O at 1.87–2.15 Å
Sb ×4 at 0.8836 0.4216 0.6098; neighbours 6 O at 1.90–2.07 Å
Sb ×2 at 0.5000 0.5000 0.0000; neighbours 6 O at 1.89–2.06 Å
O ×4 at 0.4969 0.3860 0.0240; neighbours 2 Sb at 1.89–1.96 Å
O ×2 at 0.3384 0.2500 0.1940; neighbours 2 Sb at 1.87 Å
O ×4 at 0.9643 0.6516 0.5730; neighbours 2 Sb at 1.91 Å
O ×4 at 0.8047 0.5036 0.3168; neighbours 3 Sb at 2.05–2.07 Å
O ×4 at 0.2547 0.4897 0.2094; neighbours 3 Sb at 2.01–2.15 Å
O ×4 at 0.9836 0.3602 0.9211; neighbours 2 Sb at 1.95–2.00 Å
O ×4 at 0.4424 0.6278 0.4650; neighbours 2 Sb at 1.90–1.94 Å
O ×2 at 0.7647 0.2500 0.8663
Volume 240.6 Å³ per formula unit, formation energy -2173 kJ/mol

* * *

Sb2O3
Space group Fd-3m (No. 227), 80 atoms in the conventional cell, origin choice 2
Cell: a = 11.068 Å
Sb ×32 at 0.9905 0.2595 0.9905; neighbours 3 O at 1.98 Å
O ×48 at 0.1250 0.4375 0.1250; neighbours 2 Sb at 1.98 Å
Volume 84.8 Å³ per formula unit, formation energy -715 kJ/mol

---

SbO2
Space group C2/c (No. 15), 24 atoms in the conventional cell
Cell: a = 12.017 Å, b = 4.820 Å, c = 5.342 Å, β = 104.95 °
Sb ×4 at 0.5000 0.2163 0.7500; neighbours 4 O at 2.02–2.19 Å
Sb ×4 at 0.7500 0.7500 0.0000; neighbours 6 O at 1.96–2.00 Å
O ×8 at 0.9065 0.5886 0.0337; neighbours 3 Sb at 2.00–2.19 Å
O ×8 at 0.8087 0.0579 0.8311; neighbours 2 Sb at 1.96 Å
Volume 37.4 Å³ per formula unit, formation energy -461 kJ/mol

---

Sb2O3
Space group Cmcm (No. 63), 40 atoms in the conventional cell
Cell: a = 3.298 Å, b = 12.834 Å, c = 15.767 Å
Sb ×8 at 0.5000 0.3703 0.0653; neighbours 3 O at 2.02–2.06 Å
Sb ×8 at 0.0000 0.4019 0.6287; neighbours 4 O at 1.92–2.39 Å
O ×4 at 0.0000 0.5000 0.5000; neighbours 2 Sb at 2.39 Å
O ×8 at 0.5000 0.4973 0.8613; neighbours 3 Sb at 2.06 Å
O ×8 at 0.5000 0.1695 0.8687; neighbours 2 Sb at 2.02 Å
O ×4 at 0.0000 0.3859 0.7500; neighbours 2 Sb at 1.92 Å
Volume 83.4 Å³ per formula unit, formation energy -563 kJ/mol

---

SbO2
Space group R-3m (No. 166), 9 atoms in the conventional cell
Cell: a = 3.423 Å, c = 11.932 Å
Sb ×3 at 0.6667 0.3333 0.8333; neighbours 6 O at 2.17 Å
O ×6 at 0.3333 0.6667 0.9078; neighbours 3 Sb at 2.17 Å
Volume 40.4 Å³ per formula unit, formation energy -292 kJ/mol

---

SbO2
Space group P-1 (No. 2), 6 atoms in the conventional cell
Cell: a = 4.100 Å, b = 4.705 Å, c = 5.891 Å, α = 70.55 °, β = 78.06 °, γ = 64.76 °
Sb ×2 at 0.6977 0.7317 0.2940; neighbours 4 O at 1.99–2.16 Å
O ×2 at 0.7622 0.4021 0.6168; neighbours 3 Sb at 2.00–2.16 Å
O ×2 at 0.9025 0.4098 0.0998; neighbours 1 O at 1.51 Å, 1 Sb at 1.99 Å
Volume 48.3 Å³ per formula unit, formation energy -297 kJ/mol

---

Sr2Sb2Se3O2
Space group C2/m (No. 12), 18 atoms in the conventional cell
Cell: a = 13.237 Å, b = 3.991 Å, c = 9.391 Å, β = 123.12 °
Sr ×4 at 0.1017 0.0000 0.8946; neighbours 3 O at 2.46–2.52 Å, 5 Se at 3.18–3.38 Å
Sb ×4 at 0.8082 0.5000 0.3593; neighbours 1 O at 1.95 Å, 4 Se at 2.81–2.92 Å
Se ×2 at 0.0000 0.0000 0.5000; neighbours 4 Sb at 2.92 Å, 2 Sr at 3.18 Å
Se ×4 at 0.3698 0.0000 0.7945; neighbours 2 Sb at 2.81 Å, 4 Sr at 3.34–3.38 Å
O ×4 at 0.1867 0.5000 0.8445; neighbours 1 Sb at 1.95 Å, 3 Sr at 2.46–2.52 Å
Volume 207.8 Å³ per formula unit, formation energy -1470 kJ/mol